Crystal structures (computed, ±0.7 kcal/mol per atom)

### Li9Co5Mn2O16
Space group Pm (No. 6), 32 atoms in the conventional cell
Cell: a = 9.560 Å, b = 2.822 Å, c = 9.832 Å, β = 99.85 °
Li ×1 at 0.2541 0.5000 0.1307; neighbours 6 O at 2.04–2.17 Å
Li ×1 at 0.7593 0.5000 0.3762; neighbours 6 O at 1.98–2.20 Å
Li ×1 at 0.2481 0.5000 0.6155; neighbours 6 O at 1.94–2.19 Å
Li ×1 at 0.2570 0.0000 0.3838; neighbours 6 O at 1.97–2.31 Å
Li ×1 at 0.7476 0.0000 0.6162; neighbours 6 O at 1.98–2.17 Å
Li ×1 at 0.2588 0.0000 0.8727; neighbours 6 O at 2.03–2.18 Å
Li ×1 at 0.7378 0.5000 0.8720; neighbours 6 O at 2.04–2.17 Å
Li ×1 at 0.7460 0.0000 0.1341; neighbours 6 O at 1.92–2.21 Å
Li ×1 at 0.9963 0.0000 0.5014; neighbours 6 O at 2.02–2.10 Å
Mn ×1 at 0.9996 0.0000 0.0012; neighbours 6 O at 1.82–1.96 Å
Mn ×1 at 0.9962 0.5000 0.7393; neighbours 6 O at 1.76–2.04 Å
Co ×1 at 0.5008 0.0000 0.2496; neighbours 6 O at 1.92–1.93 Å
Co ×1 at 0.4987 0.0000 0.7493; neighbours 6 O at 1.91–1.93 Å
Co ×1 at 0.5008 0.5000 0.4998; neighbours 6 O at 1.92 Å
Co ×1 at 0.4989 0.5000 0.9995; neighbours 6 O at 1.91–1.93 Å
Co ×1 at 0.0085 0.5000 0.2787; neighbours 6 O at 1.76–2.36 Å
O ×1 at 0.1085 0.5000 0.9354; neighbours 3 Mn at 1.93–2.04 Å, 3 Li at 2.17 Å
O ×1 at 0.6059 0.5000 0.1820; neighbours 3 Co at 1.91 Å, 3 Li at 2.05–2.20 Å
O ×1 at 0.1312 0.5000 0.4337; neighbours 1 Co at 1.76 Å, 5 Li at 1.94–2.10 Å
O ×1 at 0.1118 0.0000 0.1703; neighbours 1 Mn at 1.82 Å, 3 Li at 2.04–2.31 Å, 2 Co at 2.11 Å
O ×1 at 0.6071 0.0000 0.4340; neighbours 3 Co at 1.92 Å, 3 Li at 2.05–2.17 Å
O ×1 at 0.1125 0.0000 0.6969; neighbours 2 Mn at 1.89 Å, 4 Li at 2.03–2.16 Å
O ×1 at 0.6064 0.5000 0.6851; neighbours 3 Co at 1.92 Å, 3 Li at 2.04–2.14 Å
O ×1 at 0.6065 0.0000 0.9337; neighbours 3 Co at 1.92 Å, 3 Li at 2.05–2.18 Å
O ×1 at 0.3941 0.5000 0.3152; neighbours 3 Co at 1.92 Å, 3 Li at 2.06–2.11 Å
O ×1 at 0.8815 0.5000 0.5794; neighbours 1 Mn at 1.76 Å, 5 Li at 1.98–2.13 Å
O ×1 at 0.3906 0.5000 0.8148; neighbours 3 Co at 1.92 Å, 3 Li at 2.04–2.19 Å
O ×1 at 0.3936 0.0000 0.5660; neighbours 3 Co at 1.91 Å, 3 Li at 2.03–2.10 Å
O ×1 at 0.8899 0.0000 0.8136; neighbours 3 Mn at 1.95 Å, 3 Li at 2.17 Å
O ×1 at 0.3915 0.0000 0.0648; neighbours 3 Co at 1.92–1.93 Å, 3 Li at 2.09–2.10 Å
O ×1 at 0.8859 0.5000 0.0484; neighbours 2 Mn at 1.89 Å, 3 Li at 2.04–2.21 Å, 1 Co at 2.36 Å
O ×1 at 0.8747 0.0000 0.3069; neighbours 4 Li at 1.92–2.06 Å, 2 Co at 1.96 Å
Volume 261.3 Å³ per formula unit, formation energy -1385 kcal/mol

### Li4Co2MnO7
Space group C2/m (No. 12), 56 atoms in the conventional cell
Cell: a = 29.147 Å, b = 2.830 Å, c = 5.760 Å, β = 96.59 °
Li ×4 at 0.9327 0.0000 0.7028; neighbours 6 O at 2.02–2.40 Å
Li ×4 at 0.7164 0.5000 0.8531; neighbours 6 O at 1.98–2.15 Å
Li ×2 at 0.5000 0.0000 0.0000; neighbours 6 O at 1.99–2.39 Å
Li ×4 at 0.6406 0.0000 0.5725; neighbours 6 O at 1.90–2.26 Å
Li ×2 at 0.0000 0.5000 0.5000; neighbours 6 O at 2.06–2.17 Å
Mn ×4 at 0.8547 0.5000 0.9288; neighbours 6 O at 1.82–1.98 Å
Co ×4 at 0.7842 0.0000 0.6406; neighbours 6 O at 1.90–1.92 Å
Co ×4 at 0.9365 0.0000 0.2316; neighbours 6 O at 1.76–2.47 Å
O ×4 at 0.8503 0.0000 0.6974; neighbours 1 Co at 1.92 Å, 2 Mn at 1.94 Å, 3 Li at 2.14–2.40 Å
O ×4 at 0.9971 0.0000 0.2400; neighbours 1 Co at 1.76 Å, 5 Li at 1.99–2.06 Å
O ×4 at 0.6486 0.5000 0.8548; neighbours 2 Mn at 1.90 Å, 3 Li at 1.98–2.15 Å, 1 Co at 2.47 Å
O ×4 at 0.9175 0.5000 0.9683; neighbours 1 Mn at 1.82 Å, 2 Co at 2.10 Å, 3 Li at 2.17–2.39 Å
O ×4 at 0.5751 0.0000 0.5481; neighbours 4 Li at 1.90–2.17 Å, 2 Co at 1.96 Å
O ×4 at 0.7135 0.0000 0.1324; neighbours 2 Co at 1.92 Å, 1 Mn at 1.98 Å, 3 Li at 2.04–2.15 Å
O ×4 at 0.7815 0.5000 0.4156; neighbours 3 Co at 1.90 Å, 3 Li at 2.10–2.26 Å
Volume 118.0 Å³ per formula unit, formation energy -599 kcal/mol

### Li4Co2MnO7
Space group Cm (No. 8), 56 atoms in the conventional cell
Cell: a = 12.275 Å, b = 2.820 Å, c = 13.927 Å, β = 110.41 °
Li ×2 at 0.1580 0.0000 0.2218; neighbours 6 O at 1.97–2.27 Å
Li ×2 at 0.5000 0.5000 0.4939; neighbours 6 O at 1.94–2.20 Å
Li ×2 at 0.8510 0.0000 0.7785; neighbours 6 O at 2.02–2.17 Å
Li ×2 at 0.5563 0.0000 0.3493; neighbours 6 O at 2.03–2.27 Å
Li ×2 at 0.4292 0.0000 0.6408; neighbours 6 O at 2.03–2.12 Å
Li ×2 at 0.7790 0.5000 0.9302; neighbours 6 O at 1.99–2.11 Å
Li ×2 at 0.2277 0.5000 0.0875; neighbours 6 O at 1.86–2.34 Å
Li ×2 at 0.3565 0.5000 0.2800; neighbours 6 O at 1.98–2.12 Å
Mn ×2 at 0.9987 0.0000 0.9991; neighbours 6 O at 1.86–1.94 Å
Mn ×2 at 0.2897 0.0000 0.4277; neighbours 6 O at 1.77–2.00 Å
Co ×2 at 0.7134 0.0000 0.5734; neighbours 6 O at 1.90–1.93 Å
Co ×2 at 0.5681 0.0000 0.8544; neighbours 6 O at 1.89–1.94 Å
Co ×2 at 0.4280 0.0000 0.1451; neighbours 6 O at 1.85–2.02 Å
Co ×2 at 0.6419 0.5000 0.7150; neighbours 6 O at 1.90–1.92 Å
O ×2 at 0.0616 0.5000 0.0923; neighbours 2 Mn at 1.89 Å, 1 Co at 2.02 Å, 3 Li at 2.06–2.27 Å
O ×2 at 0.4202 0.0000 0.4005; neighbours 1 Mn at 1.77 Å, 5 Li at 1.94–2.12 Å
O ×2 at 0.7738 0.5000 0.6725; neighbours 3 Co at 1.91–1.93 Å, 3 Li at 2.02–2.10 Å
O ×2 at 0.4964 0.5000 0.2358; neighbours 2 Co at 1.88 Å, 4 Li at 2.02–2.06 Å
O ×2 at 0.3457 0.5000 0.5311; neighbours 1 Co at 1.91 Å, 2 Mn at 1.96 Å, 3 Li at 2.07–2.13 Å
O ×2 at 0.6999 0.0000 0.8137; neighbours 3 Co at 1.89–1.92 Å, 3 Li at 2.08–2.11 Å
O ×2 at 0.6270 0.5000 0.9514; neighbours 1 Mn at 1.91 Å, 2 Co at 1.91 Å, 3 Li at 1.99–2.34 Å
O ×2 at 0.2198 0.5000 0.3373; neighbours 2 Mn at 1.89 Å, 4 Li at 2.07–2.09 Å
O ×2 at 0.5841 0.0000 0.6191; neighbours 3 Co at 1.90 Å, 3 Li at 2.03–2.20 Å
O ×2 at 0.9356 0.5000 0.8997; neighbours 2 Mn at 1.94 Å, 1 Co at 1.94 Å, 3 Li at 2.11–2.17 Å
O ×2 at 0.6550 0.5000 0.4775; neighbours 2 Co at 1.90 Å, 3 Li at 1.99–2.27 Å, 1 Mn at 2.00 Å
O ×2 at 0.5092 0.5000 0.7577; neighbours 3 Co at 1.91 Å, 3 Li at 2.06–2.12 Å
O ×2 at 0.3683 0.5000 0.0385; neighbours 1 Mn at 1.86 Å, 2 Co at 1.99 Å, 3 Li at 2.06 Å
O ×2 at 0.2930 0.0000 0.1761; neighbours 1 Co at 1.85 Å, 5 Li at 1.86–1.98 Å
Volume 113.0 Å³ per formula unit, formation energy -614 kcal/mol

### Li2CoMnO4
Space group P2/c (No. 13), 16 atoms in the conventional cell
Cell: a = 5.030 Å, b = 5.857 Å, c = 4.964 Å, β = 109.27 °
Li ×2 at 0.0000 0.6272 0.2500; neighbours 6 O at 2.02–2.23 Å
Li ×2 at 0.0000 0.1291 0.2500; neighbours 6 O at 2.03–2.17 Å
Mn ×2 at 0.5000 0.1262 0.7500; neighbours 6 O at 1.89–1.94 Å
Co ×2 at 0.5000 0.3785 0.2500; neighbours 6 O at 2.07–2.10 Å
O ×4 at 0.2646 0.6466 0.0217; neighbours 1 Mn at 1.89 Å, 3 Li at 2.02–2.23 Å, 2 Co at 2.07 Å
O ×4 at 0.2785 0.1082 0.9969; neighbours 2 Mn at 1.91–1.94 Å, 3 Li at 2.06–2.18 Å, 1 Co at 2.10 Å
Volume 69.0 Å³ per formula unit, formation energy -360 kcal/mol

### Li7CoMn4O12
Space group P2/m (No. 10), 24 atoms in the conventional cell
Cell: a = 5.065 Å, b = 8.410 Å, c = 5.068 Å, β = 111.69 °
Li ×1 at 0.5000 0.5000 0.0000; neighbours 6 O at 2.05–2.09 Å
Li ×1 at 0.5000 0.0000 0.5000; neighbours 6 O at 2.08–2.26 Å
Li ×1 at 0.0000 0.5000 0.5000; neighbours 6 O at 2.00–2.15 Å
Li ×2 at 0.5000 0.3410 0.5000; neighbours 6 O at 2.05–2.28 Å
Li ×2 at 0.5000 0.1681 0.0000; neighbours 6 O at 2.01–2.09 Å
Mn ×2 at 0.0000 0.6666 0.0000; neighbours 6 O at 1.91 Å, 1 Mn at 2.80 Å
Mn ×2 at 0.0000 0.1710 0.5000; neighbours 6 O at 1.89–2.15 Å
Co ×1 at 0.0000 0.0000 0.0000; neighbours 6 O at 1.93 Å
O ×2 at 0.2337 0.5000 0.2210; neighbours 2 Mn at 1.91 Å, 4 Li at 2.05–2.15 Å
O ×2 at 0.2111 0.0000 0.7484; neighbours 1 Co at 1.94 Å, 2 Mn at 1.95 Å, 3 Li at 2.09–2.26 Å
O ×4 at 0.2161 0.3269 0.7594; neighbours 2 Mn at 1.89–1.92 Å, 4 Li at 2.00–2.28 Å
O ×4 at 0.2373 0.1676 0.2256; neighbours 2 Mn at 1.92–2.15 Å, 1 Co at 1.93 Å, 3 Li at 2.05–2.11 Å
Volume 200.6 Å³ per formula unit, formation energy -1165 kcal/mol

### Li4Co2MnO7
Space group Cm (No. 8), 56 atoms in the conventional cell
Cell: a = 28.334 Å, b = 2.805 Å, c = 5.716 Å, β = 96.88 °
Li ×2 at 0.5096 0.5000 0.4965; neighbours 6 O at 1.91–2.41 Å
Li ×2 at 0.5752 0.0000 0.7853; neighbours 6 O at 1.99–2.25 Å
Li ×2 at 0.6381 0.5000 0.0834; neighbours 6 O at 2.05–2.27 Å
Li ×2 at 0.9304 0.5000 0.2127; neighbours 6 O at 1.94–2.13 Å
Li ×2 at 0.8567 0.0000 0.9281; neighbours 6 O at 2.07 Å
Li ×2 at 0.7813 0.5000 0.6444; neighbours 6 O at 1.96–2.18 Å
Li ×2 at 0.7112 0.0000 0.3553; neighbours 6 O at 1.91–2.18 Å
Li ×2 at 0.5740 0.0000 0.2882; neighbours 6 O at 1.96–2.11 Å
Mn ×2 at 0.5030 0.5000 0.0025; neighbours 6 O at 1.75–2.05 Å, 2 Mn at 2.80 Å
Mn ×2 at 0.8565 0.0000 0.4285; neighbours 6 O at 1.90–1.94 Å, 2 Mn at 2.80 Å
Co ×2 at 0.6418 0.5000 0.5694; neighbours 6 O at 1.81–1.97 Å
Co ×2 at 0.7140 0.0000 0.8587; neighbours 6 O at 1.89–1.94 Å
Co ×2 at 0.7852 0.5000 0.1412; neighbours 6 O at 1.88–1.96 Å
Co ×2 at 0.9280 0.5000 0.7141; neighbours 6 O at 1.89–1.95 Å
O ×2 at 0.9953 0.5000 0.7632; neighbours 1 Co at 1.89 Å, 2 Mn at 1.95 Å, 3 Li at 2.15–2.25 Å
O ×2 at 0.5651 0.5000 0.0255; neighbours 1 Mn at 1.75 Å, 5 Li at 2.01–2.06 Å
O ×2 at 0.6436 0.0000 0.3465; neighbours 2 Co at 1.90 Å, 4 Li at 1.91–2.05 Å
O ×2 at 0.9241 0.0000 0.4811; neighbours 1 Mn at 1.90 Å, 2 Co at 1.93 Å, 3 Li at 2.10–2.41 Å
O ×2 at 0.8550 0.5000 0.1945; neighbours 2 Mn at 1.94 Å, 1 Co at 1.96 Å, 3 Li at 2.07–2.13 Å
O ×2 at 0.7830 0.0000 0.9151; neighbours 3 Co at 1.90–1.94 Å, 3 Li at 2.08 Å
O ×2 at 0.7118 0.5000 0.6307; neighbours 3 Co at 1.91–1.97 Å, 3 Li at 1.96–2.11 Å
O ×2 at 0.9991 0.5000 0.2226; neighbours 2 Mn at 1.90 Å, 4 Li at 1.94–2.11 Å
O ×2 at 0.5774 0.5000 0.5401; neighbours 1 Co at 1.81 Å, 5 Li at 1.91–2.00 Å
O ×2 at 0.6470 0.0000 0.8048; neighbours 3 Co at 1.89–1.94 Å, 3 Li at 2.03–2.16 Å
O ×2 at 0.9302 0.0000 0.9399; neighbours 2 Co at 1.90 Å, 1 Mn at 2.05 Å, 3 Li at 2.07–2.10 Å
O ×2 at 0.8586 0.5000 0.6631; neighbours 2 Mn at 1.94 Å, 1 Co at 1.95 Å, 3 Li at 2.07–2.18 Å
O ×2 at 0.7886 0.0000 0.3757; neighbours 1 Mn at 1.91 Å, 2 Co at 1.93 Å, 3 Li at 2.11–2.18 Å
O ×2 at 0.7185 0.5000 0.0889; neighbours 3 Co at 1.88–1.92 Å, 3 Li at 2.10–2.27 Å
Volume 112.7 Å³ per formula unit, formation energy -609 kcal/mol